Lowest-energy products of mixtures of solids, 0 K (computed)

2 AgI + Cd → 2 Ag + CdI2   -19 ± 2 kcal/mol
OsBr4 + CoBr2: no products of lower energy found
CaS + Sm: no products of lower energy found

LaI3 + PI3: no products of lower energy found
Sb2Te3 + 3 Ca -> 2 Sb + 3 CaTe   -1041 ± 30 kJ/mol
CaBr2 + Hf: no products of lower energy found
TmCl3 + NdCl3: no products of lower energy found
Rh2Se3 + K2Se: no products of lower energy found
P3N5 + 8 Nd -> 5 NdN + 3 NdP   -2290 ± 130 kJ/mol
MgO + Ru: no products of lower energy found
ScI3 + SrI2: no products of lower energy found
BeF2 + PbF4: no products of lower energy found
SmI3 + ScI3: no products of lower energy found